Crystal structure (calculated, machine-learned potential, ±0.03 eV/atom)

### Li6Fe5WO12
Space group Cm (No. 8), 48 atoms in the conventional cell
Cell: a = 5.011 Å, b = 8.737 Å, c = 10.139 Å, β = 99.24 °
Li ×4; neighbours 6 O at 2.08–2.25 Å
Li ×4; neighbours 6 O at 2.02–2.27 Å
Li ×2; neighbours 6 O at 2.03–2.22 Å
Li ×2; neighbours 6 O at 2.08–2.32 Å
Fe ×4; neighbours 6 O at 2.02–2.25 Å, 1 W at 2.55 Å, 1 Fe at 2.65 Å
Fe ×2; neighbours 6 O at 1.99–2.05 Å
Fe ×4; neighbours 6 O at 2.01–2.04 Å
W ×2; neighbours 6 O at 1.96–2.08 Å, 2 Fe at 2.55 Å
O ×4; neighbours 1 W at 1.96 Å, 2 Fe at 2.02–2.25 Å, 3 Li at 2.08–2.12 Å
O ×4; neighbours 1 W at 1.99 Å, 2 Fe at 2.08–2.17 Å, 3 Li at 2.14–2.27 Å
O ×4; neighbours 3 Fe at 2.02–2.05 Å, 3 Li at 2.12–2.22 Å
O ×2; neighbours 3 Fe at 1.99–2.04 Å, 3 Li at 2.17 Å
O ×4; neighbours 3 Fe at 2.02–2.04 Å, 3 Li at 2.12–2.22 Å
O ×2; neighbours 2 Fe at 2.04 Å, 1 W at 2.08 Å, 3 Li at 2.08–2.32 Å
O ×2; neighbours 1 W at 1.98 Å, 3 Li at 2.02 Å, 2 Fe at 2.07 Å
O ×2; neighbours 3 Fe at 2.01–2.03 Å, 3 Li at 2.08–2.25 Å
Volume 219.1 Å³ per formula unit, formation energy -1.932 eV/atom

Crystal structures (±0.03 eV per atom)

### Li3Fe3W2O12
Space group P2_1/c (No. 14), 80 atoms in the conventional cell
Cell: a = 8.885 Å, b = 9.096 Å, c = 14.981 Å, β = 124.76 °
Li ×4 at 0.8644 0.9028 0.2990; neighbours 4 O at 1.95–2.08 Å
Li ×4 at 0.2200 0.4749 0.6515; neighbours 4 O at 1.94–2.00 Å
Li ×4 at 0.5056 0.2227 0.8129; neighbours 4 O at 1.93–2.03 Å
Fe ×4 at 0.0450 0.7518 0.5157; neighbours 4 O at 1.83–1.88 Å
Fe ×4 at 0.7647 0.6154 0.1517; neighbours 4 O at 1.85–1.87 Å
Fe ×4 at 0.4785 0.8874 0.8679; neighbours 4 O at 1.84–1.88 Å
W ×4 at 0.8637 0.9853 0.1111; neighbours 6 O at 1.85–1.96 Å
W ×4 at 0.3715 0.0298 0.6194; neighbours 6 O at 1.80–2.02 Å
O ×4 at 0.1405 0.1097 0.5659; neighbours 1 Fe at 1.87 Å, 1 W at 1.87 Å, 1 Li at 2.05 Å
O ×4 at 0.6711 0.1022 0.0828; neighbours 1 W at 1.85 Å, 1 Fe at 1.85 Å
O ×4 at 0.9481 0.3638 0.3821; neighbours 1 Fe at 1.83 Å, 1 Li at 1.94 Å, 1 W at 1.96 Å
O ×4 at 0.3905 0.4204 0.8036; neighbours 1 Fe at 1.87 Å, 2 Li at 1.95–2.03 Å, 1 W at 2.00 Å
O ×4 at 0.0015 0.6455 0.3953; neighbours 1 Fe at 1.88 Å, 1 W at 1.92 Å, 1 Li at 2.00 Å
O ×4 at 0.7808 0.8190 0.1483; neighbours 1 Fe at 1.86 Å, 1 W at 1.90 Å, 1 Li at 2.08 Å
O ×4 at 0.6495 0.5590 0.0063; neighbours 1 W at 1.80 Å, 1 Fe at 1.87 Å
O ×4 at 0.3887 0.0268 0.7597; neighbours 1 Fe at 1.84 Å, 2 Li at 1.99 Å, 1 W at 2.02 Å
O ×4 at 0.4917 0.7052 0.8172; neighbours 1 Fe at 1.85 Å, 1 W at 1.90 Å, 1 Li at 1.97 Å
O ×4 at 0.2765 0.8353 0.5882; neighbours 1 Fe at 1.85 Å, 1 W at 1.90 Å, 1 Li at 1.93 Å
O ×4 at 0.9873 0.5192 0.2332; neighbours 1 Fe at 1.85 Å, 1 W at 1.94 Å, 1 Li at 1.95 Å
O ×4 at 0.7260 0.9448 0.9576; neighbours 1 Fe at 1.88 Å, 1 W at 1.93 Å, 1 Li at 1.97 Å
Volume 248.7 Å³ per formula unit, formation energy -39.83 eV per formula unit

### Li2Fe2W3O12
Space group Pbcn (No. 60), 76 atoms in the conventional cell
Cell: a = 12.856 Å, b = 9.541 Å, c = 9.324 Å
Li ×8 at 0.6897 0.2785 0.2658; neighbours 4 O at 1.93–1.97 Å
Fe ×8 at 0.8761 0.2535 0.4654; neighbours 6 O at 2.04–2.16 Å
W ×8 at 0.8579 0.0963 0.1032; neighbours 4 O at 1.75–1.79 Å
W ×4 at 0.0000 0.5375 0.2500; neighbours 4 O at 1.76–1.79 Å
O ×8 at 0.9890 0.1369 0.0711; neighbours 1 W at 1.75 Å, 1 Fe at 2.09 Å
O ×8 at 0.6641 0.4110 0.1100; neighbours 1 W at 1.79 Å, 1 Li at 1.95 Å, 1 Fe at 2.13 Å
O ×8 at 0.7177 0.3292 0.4622; neighbours 1 W at 1.78 Å, 1 Li at 1.93 Å, 1 Fe at 2.16 Å
O ×8 at 0.9359 0.4311 0.3762; neighbours 1 W at 1.76 Å, 1 Fe at 2.04 Å
O ×8 at 0.5948 0.1483 0.1661; neighbours 1 W at 1.79 Å, 1 Li at 1.97 Å, 1 Fe at 2.13 Å
O ×8 at 0.8196 0.1727 0.2689; neighbours 1 W at 1.78 Å, 1 Li at 1.95 Å, 1 Fe at 2.12 Å
Volume 285.9 Å³ per formula unit, formation energy -40.08 eV per formula unit

### Li2Fe3WO8
Space group P1 (No. 1), 56 atoms in the conventional cell
Cell: a = 8.425 Å, b = 8.428 Å, c = 8.456 Å, α = 89.92 °, β = 89.98 °, γ = 89.94 °
Li ×1 at 0.6146 0.9977 0.7500; neighbours 4 O at 1.97–2.00 Å
Li ×1 at 0.8799 0.2523 0.5036; neighbours 4 O at 1.98–2.01 Å
Li ×1 at 0.3739 0.7533 0.4956; neighbours 4 O at 1.97–2.02 Å
Li ×1 at 0.6320 0.4969 0.2532; neighbours 4 O at 1.98–2.01 Å
Li ×1 at 0.1327 0.0036 0.2502; neighbours 4 O at 1.96–1.99 Å
Li ×1 at 0.8720 0.7429 0.0053; neighbours 4 O at 1.97–2.03 Å
Li ×1 at 0.3738 0.2444 0.9997; neighbours 4 O at 1.95–2.03 Å
Li ×1 at 0.1167 0.5004 0.7470; neighbours 4 O at 1.97–2.02 Å
Fe ×1 at 0.7584 0.6247 0.6327; neighbours 6 O at 1.92–2.12 Å
Fe ×1 at 0.0029 0.8699 0.6212; neighbours 6 O at 1.99–2.20 Å
Fe ×1 at 0.2492 0.1158 0.6210; neighbours 6 O at 1.93–2.16 Å
Fe ×1 at 0.0007 0.6163 0.3789; neighbours 6 O at 1.94–2.15 Å
Fe ×1 at 0.2428 0.3688 0.3737; neighbours 6 O at 1.95–2.12 Å
Fe ×1 at 0.4923 0.1239 0.3672; neighbours 6 O at 1.92–2.12 Å
Fe ×1 at 0.9934 0.3787 0.1287; neighbours 6 O at 1.94–2.13 Å
Fe ×1 at 0.7482 0.1307 0.1236; neighbours 6 O at 1.99–2.18 Å
Fe ×1 at 0.5034 0.8878 0.1207; neighbours 6 O at 1.92–2.19 Å
Fe ×1 at 0.7519 0.3860 0.8823; neighbours 6 O at 1.91–2.15 Å
Fe ×1 at 0.5023 0.6312 0.8779; neighbours 6 O at 1.98–2.18 Å
Fe ×1 at 0.2589 0.8776 0.8631; neighbours 6 O at 1.91–2.19 Å
W ×1 at 0.4985 0.3791 0.6250; neighbours 6 O at 1.88–1.95 Å
W ×1 at 0.7571 0.8808 0.3803; neighbours 6 O at 1.88–1.99 Å
W ×1 at 0.2588 0.6252 0.1204; neighbours 6 O at 1.87–2.00 Å
W ×1 at 0.9916 0.1171 0.8801; neighbours 6 O at 1.87–2.00 Å
O ×1 at 0.7284 0.3812 0.6303; neighbours 1 W at 1.94 Å, 1 Li at 1.99 Å, 2 Fe at 2.07–2.14 Å
O ×1 at 0.5077 0.6019 0.6219; neighbours 1 W at 1.88 Å, 1 Li at 2.01 Å, 2 Fe at 2.12–2.18 Å
O ×1 at 0.2468 0.8869 0.6381; neighbours 3 Fe at 1.91–2.07 Å, 1 Li at 1.97 Å
O ×1 at 0.7444 0.8651 0.6046; neighbours 1 W at 1.90 Å, 1 Li at 1.99 Å, 2 Fe at 2.04–2.18 Å
O ×1 at 0.0103 0.1180 0.6486; neighbours 1 W at 1.96 Å, 1 Li at 2.00 Å, 2 Fe at 2.03–2.11 Å
O ×1 at 0.9871 0.6352 0.6073; neighbours 3 Fe at 1.94–1.99 Å, 1 Li at 1.97 Å
O ×1 at 0.2707 0.3714 0.6169; neighbours 1 W at 1.92 Å, 1 Li at 2.02 Å, 2 Fe at 2.07–2.16 Å
O ×1 at 0.4910 0.1477 0.6172; neighbours 1 W at 1.95 Å, 1 Li at 1.98 Å, 2 Fe at 2.06–2.12 Å
O ×1 at 0.7590 0.6482 0.3826; neighbours 1 W at 1.96 Å, 1 Li at 1.99 Å, 2 Fe at 2.05–2.12 Å
O ×1 at 0.9797 0.8706 0.3686; neighbours 1 W at 1.88 Å, 1 Li at 1.98 Å, 2 Fe at 2.15 Å
O ×1 at 0.2608 0.1385 0.3900; neighbours 3 Fe at 1.95 Å, 1 Li at 1.96 Å
O ×1 at 0.2398 0.6156 0.3536; neighbours 1 W at 1.98 Å, 1 Li at 2.02 Å, 2 Fe at 2.03–2.09 Å
O ×1 at 0.4934 0.3655 0.3954; neighbours 1 W at 1.95 Å, 1 Li at 2.01 Å, 2 Fe at 2.05–2.12 Å
O ×1 at 0.0119 0.3839 0.3614; neighbours 3 Fe at 1.95–1.97 Å, 1 Li at 1.98 Å
O ×1 at 0.7426 0.1034 0.3793; neighbours 1 W at 1.88 Å, 1 Li at 2.01 Å, 2 Fe at 2.12–2.17 Å
O ×1 at 0.5211 0.8837 0.3643; neighbours 1 W at 1.99 Å, 1 Li at 1.99 Å, 2 Fe at 2.04–2.07 Å
O ×1 at 0.0216 0.6157 0.1360; neighbours 1 Li at 1.99 Å, 1 W at 2.00 Å, 2 Fe at 2.01–2.06 Å
O ×1 at 0.2450 0.3961 0.1317; neighbours 1 W at 1.94 Å, 1 Li at 2.01 Å, 2 Fe at 2.06–2.13 Å
O ×1 at 0.5039 0.1148 0.1408; neighbours 3 Fe at 1.92–2.07 Å, 1 Li at 1.95 Å
O ×1 at 0.0059 0.1361 0.1036; neighbours 1 W at 1.90 Å, 1 Li at 1.98 Å, 2 Fe at 2.06–2.18 Å
O ×1 at 0.7404 0.8825 0.1480; neighbours 1 W at 1.97 Å, 2 Fe at 2.01–2.10 Å, 1 Li at 2.02 Å
O ×1 at 0.7638 0.3656 0.1101; neighbours 3 Fe at 1.94–1.99 Å, 1 Li at 1.98 Å
O ×1 at 0.4802 0.6289 0.1311; neighbours 1 W at 1.87 Å, 1 Li at 1.98 Å, 2 Fe at 2.15–2.19 Å
O ×1 at 0.2577 0.8515 0.1213; neighbours 1 W at 1.91 Å, 1 Li at 1.99 Å, 2 Fe at 2.09–2.19 Å
O ×1 at 0.9920 0.3523 0.8826; neighbours 1 W at 1.98 Å, 1 Li at 1.99 Å, 2 Fe at 2.04–2.09 Å
O ×1 at 0.7697 0.1315 0.8694; neighbours 1 W at 1.88 Å, 1 Li at 2.00 Å, 2 Fe at 2.15 Å
O ×1 at 0.4860 0.8651 0.8932; neighbours 3 Fe at 1.93–1.98 Å, 1 Li at 1.97 Å
O ×1 at 0.5067 0.3799 0.8517; neighbours 1 W at 1.92 Å, 1 Li at 2.03 Å, 2 Fe at 2.08–2.13 Å
O ×1 at 0.2441 0.6324 0.8974; neighbours 1 W at 1.89 Å, 1 Li at 2.00 Å, 2 Fe at 2.09–2.18 Å
O ×1 at 0.7456 0.6117 0.8589; neighbours 3 Fe at 1.91–2.06 Å, 1 Li at 1.97 Å
O ×1 at 0.0079 0.8961 0.8797; neighbours 1 W at 1.87 Å, 1 Li at 2.03 Å, 2 Fe at 2.13–2.20 Å
O ×1 at 0.2289 0.1171 0.8640; neighbours 1 Li at 1.99 Å, 1 W at 2.00 Å, 2 Fe at 2.03–2.06 Å
Volume 150.1 Å³ per formula unit, formation energy -27.27 eV per formula unit